## Lowest-energy products of mixtures of solids, 0 K (calculated, machine-learned potential)

5 PdO + 2 Nb -> 5 Pd + Nb2O5   -324 ± 5 kcal/mol
LiI + PrI3: no products of lower energy found
NiI2 + DyI3: no products of lower energy found
CeS2 + ReS2: no products of lower energy found

---

ThBr4 + AuBr3: no products of lower energy found

3 IrS2 + 4 Cr = 3 Ir + 2 Cr2S3
Formation energies (kJ/mol): IrS2 -133; Cr 0; Ir 0; Cr2S3 -443.
ΔE = 3×(0) + 2×(-443) − 3×(-133) − 4×(0) = -487 ± 40 kJ/mol

Ac2O3 + Dy2O3: no products of lower energy found

2 IrCl3 + 3 Sr = 2 Ir + 3 SrCl2
Formation energies (kJ/mol): IrCl3 -256.87; Sr 0.00; Ir 0.00; SrCl2 -837.44.
ΔE = 2×(0.00) + 3×(-837.44) − 2×(-256.87) − 3×(0.00) ≈ -1999 ± 20 kJ/mol